## Crystal structures (computed, ±1.2 kcal/mol per atom)

### Li9Mn4B8O24
Space group P1 (No. 1), 45 atoms in the conventional cell
Cell: a = 5.112 Å, b = 8.616 Å, c = 9.402 Å, α = 88.92 °, β = 85.95 °, γ = 89.42 °
Li ×1 at 0.8967 0.0214 0.5846
Li ×1 at 0.6946 0.5362 0.3859
Li ×1 at 0.8318 0.0429 0.1225
Li ×1 at 0.8243 0.3526 0.6257
Li ×1 at 0.6360 0.5695 0.8421
Li ×1 at 0.3361 0.4678 0.6240
Li ×1 at 0.3820 0.4394 0.1558
Li ×1 at 0.1952 0.9622 0.8791
Li ×1 at 0.1903 0.6783 0.3756
Mn ×1 at 0.1144 0.2934 0.8834
Mn ×1 at 0.6018 0.2083 0.3768
Mn ×1 at 0.3969 0.7924 0.6239
Mn ×1 at 0.9018 0.7138 0.1234
B ×1 at 0.8580 0.6785 0.6097
B ×1 at 0.8404 0.3705 0.1415
B ×1 at 0.6735 0.2092 0.8902
B ×1 at 0.6796 0.8646 0.3665
B ×1 at 0.3328 0.1462 0.6420
B ×1 at 0.3435 0.7983 0.1167
B ×1 at 0.1752 0.6335 0.8687
B ×1 at 0.1662 0.2967 0.3878
O ×1 at 0.9291 0.6623 0.9308
O ×1 at 0.9104 0.3381 0.4046
O ×1 at 0.8884 0.1150 0.9122
O ×1 at 0.7659 0.3583 0.8567
O ×1 at 0.8574 0.7470 0.3233
O ×1 at 0.7625 0.0157 0.3517
O ×1 at 0.6793 0.5609 0.6102
O ×1 at 0.7659 0.8268 0.6300
O ×1 at 0.7462 0.5175 0.1680
O ×1 at 0.6666 0.2507 0.1787
O ×1 at 0.5845 0.1815 0.5804
O ×1 at 0.5972 0.8405 0.1065
O ×1 at 0.4199 0.1674 0.8984
O ×1 at 0.4398 0.8182 0.4232
O ×1 at 0.2737 0.4861 0.8462
O ×1 at 0.3440 0.7505 0.8258
O ×1 at 0.2597 0.1474 0.3712
O ×1 at 0.2370 0.0036 0.6632
O ×1 at 0.3738 0.4001 0.3902
O ×1 at 0.1661 0.2723 0.6787
O ×1 at 0.2515 0.6496 0.1555
O ×1 at 0.1283 0.8899 0.0891
O ×1 at 0.1209 0.6470 0.5870
O ×1 at 0.0848 0.3381 0.0792
Volume 413.0 Å³ per formula unit, formation energy -2482 kcal/mol

### SrMg14Cr
Space group P-6m2 (No. 187), 16 atoms in the conventional cell
Cell: a = 6.525 Å, c = 10.373 Å
Sr ×1 at 0.6667 0.3333 0.0000
Mg ×3 at 0.6810 0.8405 0.0000
Mg ×3 at 0.6596 0.8298 0.5000
Mg ×6 at 0.8334 0.1666 0.2671
Mg ×2 at 0.3333 0.6667 0.2394
Cr ×1 at 0.6667 0.3333 0.5000
Volume 382.5 Å³ per formula unit, formation energy 42 kcal/mol

### Rb2CuNbS4
Space group Fddd (No. 70), 64 atoms in the conventional cell, origin choice 2
Cell: a = 5.560 Å, b = 13.357 Å, c = 23.495 Å
Rb ×16 at 0.3750 0.3750 0.1967
Nb ×8 at 0.6250 0.1250 0.1250
Cu ×8 at 0.1250 0.1250 0.1250
S ×32 at 0.1337 0.9737 0.9301
Volume 218.1 Å³ per formula unit, formation energy -223 kcal/mol

### TlBa2AlCr2O7
Space group P2 (No. 3), 13 atoms in the conventional cell
Cell: a = 3.957 Å, b = 3.993 Å, c = 11.951 Å, β = 96.78 °
Ba ×2 at 0.5746 0.0109 0.1981
Al ×1 at 0.5000 0.9286 0.5000
Tl ×1 at 0.0000 0.4459 0.0000
Cr ×2 at 0.1339 0.5226 0.3824
O ×2 at 0.0775 0.5279 0.2279
O ×2 at 0.6743 0.5787 0.4215
O ×2 at 0.1835 0.0374 0.3947
O ×1 at 0.5000 0.7704 0.0000
Volume 187.5 Å³ per formula unit, formation energy -708 kcal/mol

### DyNiGa
Space group Pnma (No. 62), 12 atoms in the conventional cell
Cell: a = 6.785 Å, b = 4.248 Å, c = 7.324 Å
Dy ×4 at 0.5199 0.2500 0.1932
Ga ×4 at 0.6704 0.2500 0.5750
Ni ×4 at 0.2864 0.2500 0.6003
Volume 52.8 Å³ per formula unit, formation energy -48 kcal/mol

### ErNiSn2
Space group Pnma (No. 62), 48 atoms in the conventional cell
Cell: a = 15.887 Å, b = 4.378 Å, c = 14.347 Å
Er ×4 at 0.3499 0.2500 0.9721
Er ×4 at 0.8732 0.2500 0.2709
Er ×4 at 0.6452 0.2500 0.3962
Ni ×4 at 0.0522 0.2500 0.6054
Ni ×4 at 0.3063 0.2500 0.7456
Ni ×4 at 0.7992 0.2500 0.0456
Sn ×4 at 0.6835 0.2500 0.1766
Sn ×4 at 0.9565 0.2500 0.0503
Sn ×4 at 0.5207 0.2500 0.0799
Sn ×4 at 0.2139 0.2500 0.6045
Sn ×4 at 0.4690 0.2500 0.7366
Sn ×4 at 0.1746 0.2500 0.8703
Volume 83.2 Å³ per formula unit, formation energy -62 kcal/mol

### RbMg14Bi
Space group Amm2 (No. 38), 32 atoms in the conventional cell
Cell: a = 10.568 Å, b = 6.595 Å, c = 11.489 Å
Rb ×2 at 0.5000 0.5000 0.6621
Mg ×2 at 0.0000 0.5000 0.6685
Mg ×2 at 0.0000 0.0000 0.6730
Mg ×4 at 0.5000 0.7586 0.4153
Mg ×4 at 0.0000 0.7458 0.4161
Mg ×8 at 0.2329 0.7549 0.5813
Mg ×4 at 0.2364 0.0000 0.3391
Mg ×4 at 0.2574 0.5000 0.3374
Bi ×2 at 0.5000 0.0000 0.6518
Volume 400.3 Å³ per formula unit, formation energy 28 kcal/mol

### MgHg4Cr4H4O18
Space group P-1 (No. 2), 31 atoms in the conventional cell
Cell: a = 5.182 Å, b = 6.108 Å, c = 14.132 Å, α = 87.82 °, β = 82.03 °, γ = 68.65 °
Mg ×1 at 0.5000 0.0000 0.5000
Cr ×2 at 0.9864 0.1136 0.6351
Cr ×2 at 0.4688 0.2694 0.9080
Hg ×2 at 0.2014 0.5669 0.5895
Hg ×2 at 0.1006 0.8360 0.8890
H ×2 at 0.7901 0.5725 0.7814
H ×2 at 0.6801 0.8331 0.7568
O ×2 at 0.2978 0.8495 0.6072
O ×2 at 0.4167 0.5254 0.8459
O ×2 at 0.9545 0.1948 0.7432
O ×2 at 0.4161 0.0793 0.8444
O ×2 at 0.1451 0.2777 0.5499
O ×2 at 0.8001 0.1537 0.9386
O ×2 at 0.7064 0.0993 0.5970
O ×2 at 0.2587 0.3201 0.0058
O ×2 at 0.8514 0.6961 0.7534
Volume 412.5 Å³ per formula unit, formation energy -947 kcal/mol